# Relaxed crystal structures (calculated, ±1.2 kcal/mol per atom)

### Sr2SmSbO6
Space group Fm-3m (No. 225), 40 atoms in the conventional cell
Cell: a = 8.372 Å
Sr ×8 at 0.7500 0.2500 0.2500
Sm ×4 at 0.5000 0.0000 0.5000
Sb ×4 at 0.0000 0.0000 0.5000
O ×24 at 0.7340 0.0000 0.0000
Volume 146.7 Å³ per formula unit, formation energy -671 kcal/mol
Same arrangement of atoms: Pb2YVO6, Cs2LiEuCl6, CsK2AsCl6, Sr2DySeO6

### Sr3MgTa2O9
Space group P-3m1 (No. 164), 15 atoms in the conventional cell
Cell: a = 5.633 Å, c = 6.925 Å
Sr ×1 at 0.0000 0.0000 0.0000
Sr ×2 at 0.6667 0.3333 0.3364
Mg ×1 at 0.0000 0.0000 0.5000
Ta ×2 at 0.6667 0.3333 0.8203
O ×3 at 0.5000 0.0000 0.0000
O ×6 at 0.8312 0.6623 0.6719
Volume 190.3 Å³ per formula unit, formation energy -1164 kcal/mol
Same arrangement of atoms: Ba3CaTa2O9, Ba3CdNb2O9, Ba3CoNb2O9, Ba3NiTa2O9

### Ca2MgN2
Space group I4/mmm (No. 139), 10 atoms in the conventional cell
Cell: a = 3.561 Å, c = 13.353 Å
Ca ×4 at 0.0000 0.0000 0.6689
Mg ×2 at 0.0000 0.0000 0.0000
N ×4 at 0.0000 0.0000 0.8537
Volume 84.7 Å³ per formula unit, formation energy -83 kcal/mol
Same arrangement of atoms: Ca2ZnN2, Sr2CdN2, K2HgO2, Ca2CdN2

### LiCdCoF6
Space group P-31c (No. 163), 18 atoms in the conventional cell
Cell: a = 4.969 Å, c = 9.443 Å
Li ×2 at 0.3333 0.6667 0.2500
Cd ×2 at 0.0000 0.0000 0.0000
Co ×2 at 0.6667 0.3333 0.2500
F ×12 at 0.9776 0.6302 0.3597
Volume 101.0 Å³ per formula unit, formation energy -509 kcal/mol
Same arrangement of atoms: TmCrTeO6, PrCrTeO6, GdCrTeO6, LaFeTeO6

---

# Relaxed crystal structures (±0.05 eV per atom)

Mg8Cu2Al4Si7
Space group P1 (No. 1), 21 atoms in the conventional cell
Cell: a = 4.110 Å, b = 10.187 Å, c = 10.213 Å, α = 119.32 °, β = 90.52 °, γ = 90.29 °
Mg ×1; neighbours 4 Si at 2.62–2.70 Å, 6 Mg at 3.10–3.19 Å, 1 Al at 3.23 Å
Mg ×1; neighbours 4 Si at 2.65–2.73 Å, 6 Mg at 3.09–3.21 Å
Mg ×1; neighbours 5 Si at 2.60–3.02 Å, 2 Cu at 2.69 Å, 2 Mg at 3.01–3.07 Å, 3 Al at 3.17–3.21 Å
Mg ×1; neighbours 2 Cu at 2.70 Å, 5 Si at 2.72–3.14 Å, 4 Mg at 3.07–3.14 Å, 1 Al at 3.17 Å
Mg ×1; neighbours 5 Si at 2.67–3.08 Å, 2 Cu at 2.71–2.74 Å, 5 Mg at 3.01–3.52 Å
Mg ×1; neighbours 5 Si at 2.79–2.95 Å, 5 Mg at 3.09–3.48 Å, 1 Al at 3.19 Å
Mg ×1; neighbours 5 Si at 2.68–2.91 Å, 4 Mg at 3.10–3.52 Å, 3 Al at 3.15–3.25 Å
Mg ×1; neighbours 5 Si at 2.74–2.91 Å, 2 Al at 3.05–3.09 Å, 2 Mg at 3.12–3.19 Å
Al ×1; neighbours 2 Cu at 2.47–2.75 Å, 3 Si at 2.55–2.64 Å, 1 Al at 2.94 Å, 2 Mg at 3.19–3.21 Å
Al ×1; neighbours 2 Cu at 2.47–2.79 Å, 3 Si at 2.57–2.62 Å, 1 Al at 2.94 Å, 2 Mg at 3.17–3.25 Å
Al ×1; neighbours 1 Cu at 2.52 Å, 4 Si at 2.59–2.89 Å, 1 Mg at 3.23 Å
Al ×1; neighbours 4 Si at 2.49–2.54 Å, 6 Mg at 3.05–3.21 Å
Cu ×1; neighbours 3 Si at 2.37–2.40 Å, 5 Al at 2.47–2.79 Å
Cu ×1; neighbours 3 Si at 2.35–2.37 Å, 6 Mg at 2.69–2.74 Å
Si ×1; neighbours 1 Cu at 2.37 Å, 4 Al at 2.54–2.64 Å, 2 Mg at 2.60–2.68 Å
Si ×1; neighbours 1 Cu at 2.40 Å, 3 Al at 2.57–2.89 Å, 4 Mg at 2.66–2.74 Å
Si ×1; neighbours 1 Cu at 2.40 Å, 2 Al at 2.57–2.71 Å, 4 Mg at 2.65–2.88 Å
Si ×1; neighbours 1 Al at 2.49 Å, 8 Mg at 2.62–2.95 Å
Si ×1; neighbours 1 Cu at 2.37 Å, 1 Al at 2.55 Å, 7 Mg at 2.70–3.14 Å
Si ×1; neighbours 1 Cu at 2.35 Å, 1 Al at 2.57 Å, 7 Mg at 2.73–3.08 Å
Si ×1; neighbours 1 Cu at 2.36 Å, 2 Al at 2.54–2.59 Å, 6 Mg at 2.79–3.02 Å
Volume 372.7 Å³ per formula unit, formation energy -1.22 eV per formula unit

LiNi3P2
Space group Pm (No. 6), 84 atoms in the conventional cell
Cell: a = 9.010 Å, b = 7.096 Å, c = 15.605 Å, β = 90.00 °
Li: neighbours 5 to 6 P at 2.43–2.78 Å, 8 to 9 Ni at 2.58–3.14 Å, 0 to 1 Li at 2.95 Å
Ni: neighbours 4 to 5 P at 2.18–2.60 Å, 4 to 8 Ni at 2.49–2.96 Å, 1 to 4 Li at 2.58–3.14 Å
P: neighbours 6 to 7 Ni at 2.18–2.60 Å, 2 to 3 Li at 2.43–2.78 Å
Volume 71.3 Å³ per formula unit, formation energy -3.76 eV per formula unit

Li6Zn3P4S16
Space group P2_1 (No. 4), 58 atoms in the conventional cell
Cell: a = 5.698 Å, b = 9.093 Å, c = 22.779 Å, β = 90.01 °
Li ×2; neighbours 4 S at 2.52–2.67 Å
Li ×2; neighbours 4 S at 2.39 Å
Li ×2; neighbours 4 S at 2.40 Å
Li ×2; neighbours 4 S at 2.37–2.43 Å
Li ×2; neighbours 4 S at 2.34–2.38 Å
Li ×2; neighbours 4 S at 2.32–2.37 Å
Zn ×2; neighbours 4 S at 2.32–2.37 Å
Zn ×2; neighbours 4 S at 2.34 Å
Zn ×2; neighbours 4 S at 2.34 Å
P ×2; neighbours 4 S at 2.02–2.07 Å
P ×2; neighbours 4 S at 2.04 Å
P ×2; neighbours 4 S at 2.04 Å
P ×2; neighbours 4 S at 2.01–2.06 Å
S ×2; neighbours 1 P at 2.04 Å, 1 Zn at 2.34 Å, 1 Li at 2.43 Å
S ×2; neighbours 1 P at 2.04 Å, 1 Zn at 2.34 Å, 1 Li at 2.40 Å
S ×2; neighbours 1 P at 2.04 Å, 1 Zn at 2.34 Å, 1 Li at 2.40 Å
S ×2; neighbours 1 P at 2.04 Å, 1 Zn at 2.33 Å, 1 Li at 2.40 Å
S ×2; neighbours 1 P at 2.04 Å, 1 Zn at 2.34 Å, 1 Li at 2.40 Å
S ×2; neighbours 1 P at 2.05 Å, 3 Li at 2.34–2.52 Å
S ×2; neighbours 1 P at 2.02 Å, 3 Li at 2.37–2.59 Å
S ×2; neighbours 1 P at 2.06 Å, 1 Zn at 2.32 Å, 1 Li at 2.35 Å
S ×2; neighbours 1 P at 2.04 Å, 1 Zn at 2.34 Å, 1 Li at 2.40 Å
S ×2; neighbours 1 P at 2.04 Å, 1 Zn at 2.35 Å, 1 Li at 2.40 Å
S ×2; neighbours 1 P at 2.04 Å, 1 Zn at 2.34 Å, 1 Li at 2.40 Å
S ×2; neighbours 1 P at 2.01 Å, 2 Li at 2.32–2.37 Å
S ×2; neighbours 1 P at 2.04 Å, 1 Zn at 2.35 Å, 1 Li at 2.39 Å
S ×2; neighbours 1 P at 2.07 Å, 1 Zn at 2.37 Å, 2 Li at 2.38–2.67 Å
S ×2; neighbours 1 P at 2.05 Å, 3 Li at 2.35–2.53 Å
S ×2; neighbours 1 P at 2.04 Å, 1 Zn at 2.34 Å, 1 Li at 2.39 Å
Volume 590.1 Å³ per formula unit, formation energy -25.83 eV per formula unit